Crystal structure (computed, ±3 kJ/mol per atom)

### NdF3
Space group P3c1 (No. 158), 24 atoms in the conventional cell
Cell: a = 6.973 Å, c = 7.146 Å
Nd ×6 at 0.6736 0.6746 0.2724; neighbours 11 F at 2.33–3.02 Å
F ×2 at 0.0000 0.0000 0.3448; neighbours 3 Nd at 2.33 Å
F ×2 at 0.3333 0.6667 0.2233; neighbours 3 Nd at 2.37 Å
F ×2 at 0.6667 0.3333 0.7278; neighbours 3 Nd at 2.38 Å
F ×6 at 0.3769 0.9980 0.9419; neighbours 4 Nd at 2.39–2.77 Å
F ×6 at 0.2781 0.0016 0.6032; neighbours 4 Nd at 2.39–3.02 Å
Volume 50.1 Å³ per formula unit, formation energy -1699 kJ/mol
Same arrangement of atoms: SmF3